MoSi2O6 polymorphs (computed, ±6 kJ/mol)

1) P-1, 101.7 Å³ per formula unit, relative energy 0.0 kJ/mol; a = 5.177 Å, b = 6.416 Å, c = 6.510 Å, α = 82.8 °, β = 78.1 °, γ = 74.5 °
   Si: 4 O at 1.58–1.67 Å
   Mo: 6 O at 1.90–2.17 Å, 1 Mo at 2.50 Å
   O: 1 to 2 Si at 1.58–1.67 Å, 0 to 2 Mo at 1.90–2.17 Å
2) Pbca, 107.6 Å³ per formula unit, relative energy 24.9 kJ/mol; a = 5.312 Å, b = 18.041 Å, c = 8.982 Å
   Si: 4 O at 1.58–1.68 Å
   Mo: 6 O at 1.91–2.16 Å
   O: 1 to 2 Si at 1.58–1.68 Å, 0 to 2 Mo at 1.91–2.16 Å

---

MoTe2 polymorphs (±0.5 kcal/mol)

1) P-3m1, 99.3 Å³ per formula unit, energy above the lowest 1.6 kcal/mol; a = 3.508 Å, c = 37.291 Å
   Te (0.333, 0.667, 0.858): 3 Mo at 2.71 Å
   Te (0.333, 0.667, 0.232): 3 Mo at 2.71 Å
   Te (0.667, 0.333, 0.671): 3 Mo at 2.71 Å
   Te (0.667, 0.333, 0.045): 3 Mo at 2.71 Å
   Mo (0.333, 0.667, 0.720): 6 Te at 2.71 Å, 6 Mo at 3.51 Å
   Mo (0.333, 0.667, 0.093): 6 Te at 2.71 Å, 6 Mo at 3.51 Å
2) P6_3/mmc, 74.3 Å³ per formula unit, energy above the lowest 0.0 kcal/mol; a = 3.509 Å, c = 13.932 Å
   Te (0.333, 0.667, 0.620): 3 Mo at 2.71 Å
   Mo (0.333, 0.667, 0.250): 6 Te at 2.71 Å, 6 Mo at 3.51 Å
3) P2_1/m, 75.5 Å³ per formula unit, energy above the lowest 1.5 kcal/mol; a = 6.323 Å, b = 3.437 Å, c = 13.936 Å, β = 94.5 °
   Te (0.410, 0.250, 0.895): 3 Mo at 2.79–2.81 Å
   Te (0.899, 0.750, 0.852): 3 Mo at 2.69 Å
   Te (0.446, 0.750, 0.647): 3 Mo at 2.69 Å
   Te (0.947, 0.250, 0.606): 3 Mo at 2.79–2.82 Å
   Mo (0.816, 0.250, 0.993): 6 Te at 2.69–2.81 Å, 4 Mo at 2.89–3.44 Å
   Mo (0.681, 0.750, 0.494): 6 Te at 2.69–2.82 Å, 4 Mo at 2.88–3.44 Å
4) P-6m2, 107.8 Å³ per formula unit, energy above the lowest 2.2 kcal/mol; a = 3.508 Å, c = 30.366 Å
   Te (0.667, 0.333, 0.941): 3 Mo at 2.71 Å
   Te (0.000, 0.000, 0.711): 3 Mo at 2.71 Å
   Te (0.000, 0.000, 0.170): 3 Mo at 2.71 Å
   Mo (0.667, 0.333, 0.770): 6 Te at 2.71 Å, 6 Mo at 3.51 Å
   Mo (0.000, 0.000, 0.000): 6 Te at 2.71 Å, 6 Mo at 3.51 Å
5) Cm, 81.4 Å³ per formula unit, energy above the lowest 2.5 kcal/mol; a = 6.068 Å, b = 3.504 Å, c = 7.660 Å, β = 90.3 °
   Te (0.332, 0.000, 0.981): 3 Mo at 2.71 Å
   Te (0.335, 0.000, 0.453): 3 Mo at 2.71 Å
   Mo (0.667, 0.000, 0.217): 6 Te at 2.71 Å, 6 Mo at 3.50 Å
6) P2_1/m, 214.8 Å³ per formula unit, energy above the lowest 7.7 kcal/mol; a = 6.315 Å, b = 3.402 Å, c = 20.000 Å, β = 91.3 °
   Te (0.925, 0.750, 0.425): 3 Mo at 2.80–2.82 Å
   Te (0.416, 0.250, 0.397): 3 Mo at 2.68 Å
   Mo (0.316, 0.750, 0.496): 6 Te at 2.68–2.82 Å, 4 Mo at 2.88–3.40 Å
7) P-3m1, 119.9 Å³ per formula unit, energy above the lowest 3.2 kcal/mol; a = 3.509 Å, c = 22.485 Å
   Te (0.333, 0.667, 0.075): 3 Mo at 2.72 Å
   Te (0.667, 0.333, 0.765): 3 Mo at 2.71 Å
   Mo (0.333, 0.667, 0.845): 6 Te at 2.71 Å, 6 Mo at 3.51 Å

---

MoTe3Cl16 polymorphs (±3 kcal/mol)

1) Cc, 561.1 Å³ per formula unit, energy above the lowest 0.0 kcal/mol; a = 15.214 Å, b = 12.645 Å, c = 11.667 Å, β = 90.3 °
   Te: 5 Cl at 2.30–2.85 Å
   Mo: 6 Cl at 2.26–2.45 Å
   Cl: 0 to 3 Te at 2.30–2.85 Å, 0 to 1 Mo at 2.26–2.45 Å
2) P2_1, 560.6 Å³ per formula unit, energy above the lowest 0.0 kcal/mol; a = 9.871 Å, b = 11.676 Å, c = 9.887 Å, β = 100.3 °
   Te: 5 Cl at 2.30–2.85 Å
   Mo: 6 Cl at 2.26–2.45 Å
   Cl: 0 to 3 Te at 2.30–2.85 Å, 0 to 1 Mo at 2.26–2.45 Å

---

MoTeS polymorphs (±7 meV/atom)

1) P3m1, 99.9 Å³ per formula unit, relative energy 23 meV/atom
   Te: 3 Mo at 2.68 Å
   Mo: 0 to 6 S at 2.44 Å, 0 to 6 Te at 2.68 Å, 0 to 6 Mo at 3.32 Å
   S: 3 Mo at 2.44 Å
2) P3m1, 84.6 Å³ per formula unit, relative energy 3 meV/atom
   Te: 3 Mo at 2.68 Å
   Mo: 0 to 6 S at 2.44 Å, 0 to 6 Te at 2.68 Å, 0 to 6 Mo at 3.32 Å
   S: 3 Mo at 2.44 Å
3) P-3m1, 87.4 Å³ per formula unit, relative energy 0 meV/atom
   Te: 3 Mo at 2.68 Å
   Mo: 0 to 6 S at 2.44 Å, 0 to 6 Te at 2.68 Å, 0 to 6 Mo at 3.32 Å
   S: 3 Mo at 2.44 Å

---

MoTeSe polymorphs (±1.9 kJ/mol)

1) P-3m1, 88.2 Å³ per formula unit, relative energy 7.0 kJ/mol; a = 3.390 Å, c = 35.446 Å
   Te: 3 Mo at 2.69 Å
   Mo: 0 to 6 Te at 2.69 Å, 0 to 6 Mo at 3.39 Å, 0 to 6 Se at 2.55 Å
   Se: 3 Mo at 2.55 Å

2) P-3m1, 91.8 Å³ per formula unit, relative energy 6.5 kJ/mol; a = 3.389 Å, c = 36.928 Å
   Te: 3 Mo at 2.69 Å
   Mo: 0 to 6 Se at 2.55 Å, 0 to 6 Te at 2.69 Å, 0 to 6 Mo at 3.39 Å
   Se: 3 Mo at 2.55 Å

3) P-3m1, 67.1 Å³ per formula unit, relative energy 0.0 kJ/mol; a = 3.393 Å, c = 13.455 Å
   Te: 3 Mo at 2.70 Å
   Mo: 3 Se at 2.54 Å, 3 Te at 2.70 Å
   Se: 3 Mo at 2.54 Å

4) P3m1, 108.9 Å³ per formula unit, relative energy 13.2 kJ/mol; a = 3.389 Å, c = 21.902 Å
   Te: 3 Mo at 2.69 Å
   Mo: 0 to 6 Se at 2.54 Å, 0 to 6 Te at 2.69 Å, 0 to 6 Mo at 3.39 Å
   Se: 3 Mo at 2.54 Å

5) P3m1, 90.0 Å³ per formula unit, relative energy 6.8 kJ/mol; a = 3.390 Å, c = 36.186 Å
   Te: 3 Mo at 2.69 Å
   Mo: 0 to 6 Se at 2.55 Å, 0 to 6 Te at 2.69 Å, 0 to 6 Mo at 3.39 Å
   Se: 3 Mo at 2.55 Å

---

MoW2O8 polymorphs (±1.7 kcal/mol)

1) P-1, 146.1 Å³ per formula unit, relative energy 14.2 kcal/mol; a = 4.871 Å, b = 5.285 Å, c = 6.280 Å, α = 111.0 °, β = 90.4 °, γ = 103.3 °
   Mo (0.500, 0.000, 0.000): 6 O at 1.99–2.07 Å
   W (0.237, 0.534, 0.198): 6 O at 1.69–2.54 Å
   O (0.146, 0.736, 0.450): 1 W at 1.69 Å
   O (0.366, 0.271, 0.264): 1 W at 1.82 Å, 1 Mo at 1.99 Å
   O (0.122, 0.707, 0.970): 2 W at 1.94–2.09 Å, 1 Mo at 2.07 Å
   O (0.415, 0.238, 0.837): 2 W at 1.91–2.54 Å, 1 Mo at 1.99 Å
2) P2/c, 131.0 Å³ per formula unit, relative energy 0.0 kcal/mol; a = 4.873 Å, b = 5.781 Å, c = 10.476 Å, β = 117.4 °
   Mo (0.500, 0.662, 0.250): 6 O at 1.96–2.06 Å
   W (0.747, 0.823, 0.985): 6 O at 1.77–2.21 Å
   O (0.951, 0.660, 0.369): 1 W at 1.82 Å, 1 Mo at 1.96 Å
   O (0.474, 0.106, 0.893): 2 W at 2.05 Å, 1 Mo at 2.06 Å
   O (0.498, 0.404, 0.378): 1 W at 1.79 Å, 1 Mo at 2.01 Å
   O (0.952, 0.111, 0.388): 2 W at 1.77–2.21 Å